# Isostructural MgT4O8, T = Ti, Cr, Co and Ni, R-3m (No. 166) (calculated, ±0.03 eV per atom)

| compound | a (Å) | c (Å) | volume per formula unit (Å³) | formation energy from the elements (eV per formula unit) |
| --- | --- | --- | --- | --- |
| MgTi4O8 | 5.965 | 14.138 | 145.2 | -40.17 |
| MgCr4O8 | 5.809 | 13.982 | 136.3 | -28.63 |
| MgCo4O8 | 5.670 | 13.392 | 124.3 | -18.09 |
| MgNi4O8 | 5.664 | 14.324 | 132.7 | -16.46 |

* * *

# Mixtures of solids and their lowest-energy products at 0 K

MgO + In2O3: no products of lower energy found
Gd2Se3 + Er2Se3: no products of lower energy found
Dy2Se3 + 2 La ⟶ Dy + DySe + 2 LaSe   -48 ± 6 kcal/mol
CuCl2 + 2 Na ⟶ Cu + 2 NaCl   -145 ± 2 kcal/mol

* * *

# Isostructural QMgO3, Q = Na, K, Rb and Cs, Pm-3m (No. 221) (±0.7 kcal/mol per atom)

compound,a (Å),volume per formula unit (Å³),Q–O distance (Å),energy of formation (kcal/mol)
NaMgO3,3.997,63.8,2.83,-122
KMgO3,4.104,69.1,2.90,-132
RbMgO3,4.180,73.0,2.96,-131
CsMgO3,4.277,78.2,3.02,-127